## Crystal structures of Sc2CoPt (computed, ±0.6 kcal/mol)

a) Fm-3m, 66.1 Å³ per formula unit, energy above the lowest 0.0 kcal/mol
   Sc: 4 Co at 2.78 Å, 4 Pt at 2.78 Å, 6 Sc at 3.21 Å
   Co: 8 Sc at 2.78 Å, 6 Pt at 3.21 Å
   Pt: 8 Sc at 2.78 Å, 6 Co at 3.21 Å

b) P4/mmm, 66.1 Å³ per formula unit, energy above the lowest 0.4 kcal/mol
   Sc: 4 Co at 2.78 Å, 4 Pt at 2.78 Å, 6 Sc at 3.18–3.28 Å
   Co: 8 Sc at 2.78 Å, 4 Pt at 3.18 Å, 2 Co at 3.28 Å
   Pt: 8 Sc at 2.78 Å, 4 Co at 3.18 Å, 2 Pt at 3.28 Å


## Crystal structures of Sc2Fe3Si (±0.9 kcal/mol)

a) Amm2, 86.4 Å³ per formula unit, relative energy 10.0 kcal/mol; a = 8.066 Å, b = 5.006 Å, c = 8.558 Å
   Sc (0.191, 0.000, 0.670): 8 Fe at 2.84–2.94 Å, 4 Si at 2.91–2.93 Å, 4 Sc at 3.03–3.08 Å
   Sc (0.314, 0.000, 0.332): 10 Fe at 2.88–2.93 Å, 2 Si at 2.91 Å, 4 Sc at 3.00–3.06 Å
   Fe (0.000, 0.000, 0.168): 4 Si at 2.47 Å, 2 Fe at 2.48 Å, 6 Sc at 2.89–2.94 Å
   Fe (0.500, 0.752, 0.582): 6 Fe at 2.45–2.52 Å, 6 Sc at 2.88–2.90 Å
   Fe (0.500, 0.000, 0.829): 6 Fe at 2.45–2.51 Å, 6 Sc at 2.84–2.92 Å
   Fe (0.251, 0.000, 0.000): 4 Fe at 2.47–2.49 Å, 2 Si at 2.49 Å, 6 Sc at 2.87–2.93 Å
   Si (0.000, 0.248, 0.418): 4 Fe at 2.47 Å, 2 Si at 2.49–2.52 Å, 6 Sc at 2.91–2.93 Å

b) P6_3/mmc, 86.3 Å³ per formula unit, relative energy 0.0 kcal/mol; a = 4.998 Å, c = 7.976 Å
   Sc (0.333, 0.667, 0.939): 9 Fe at 2.86–2.92 Å, 3 Si at 2.93 Å, 4 Sc at 3.01–3.05 Å
   Fe (0.170, 0.830, 0.250): 4 Fe at 2.44–2.55 Å, 2 Si at 2.48 Å, 6 Sc at 2.86–2.92 Å
   Si (0.000, 0.000, 0.500): 6 Fe at 2.48 Å, 6 Sc at 2.93 Å


## Crystal structures of Sc2MnC (±0.6 kcal/mol)

a) Cm, 62.8 Å³ per formula unit, relative energy 0.0 kcal/mol; a = 8.871 Å, b = 4.592 Å, c = 3.100 Å, β = 96.2 °
   Sc (0.501, 0.500, 0.136): 2 C at 2.30 Å, 6 Mn at 3.05–3.71 Å, 8 Sc at 3.10–3.56 Å
   Sc (0.168, 0.500, 0.680): 2 C at 2.23–2.26 Å, 5 Mn at 2.82–3.80 Å, 8 Sc at 3.10–3.56 Å
   Mn (0.348, 0.000, 0.568): 2 C at 1.94–1.98 Å, 11 Sc at 2.82–3.80 Å, 2 Mn at 3.10 Å
   C (0.484, 0.000, 0.116): 2 Mn at 1.94–1.98 Å, 4 Sc at 2.23–2.30 Å

b) Fm-3m, 54.5 Å³ per formula unit, relative energy 72.1 kcal/mol; a = 6.017 Å
   Sc (0.250, 0.250, 0.250): 4 C at 2.61 Å, 4 Mn at 2.61 Å, 6 Sc at 3.01 Å
   Mn (0.000, 0.000, 0.000): 8 Sc at 2.61 Å
   C (0.500, 0.000, 0.000): 8 Sc at 2.61 Å